Crystal structures (calculated, ±5 kJ/mol per atom)

### RbMg14Cu
Space group Amm2 (No. 38), 32 atoms in the conventional cell
Cell: a = 10.522 Å, b = 6.330 Å, c = 11.502 Å
Rb ×2 at 0.5000 0.0000 0.6931; neighbours 2 Cu at 3.22 Å, 14 Mg at 3.25–4.20 Å
Mg ×2 at 0.0000 0.5000 0.6684; neighbours 12 Mg at 3.16–3.40 Å
Mg ×2 at 0.0000 0.0000 0.6637; neighbours 12 Mg at 3.11–3.33 Å
Mg ×4 at 0.5000 0.7454 0.4416; neighbours 1 Cu at 2.76 Å, 8 Mg at 3.11–3.47 Å, 2 Rb at 3.25–3.31 Å
Mg ×4 at 0.0000 0.7576 0.4160; neighbours 12 Mg at 3.05–3.47 Å
Mg ×8 at 0.2418 0.7444 0.5766; neighbours 10 Mg at 3.09–3.40 Å, 1 Cu at 3.21 Å, 1 Rb at 3.43 Å
Mg ×4 at 0.2769 0.0000 0.3202; neighbours 1 Cu at 3.13 Å, 11 Mg at 3.17–3.47 Å, 2 Rb at 4.20 Å
Mg ×4 at 0.2282 0.5000 0.3359; neighbours 11 Mg at 3.05–3.47 Å, 1 Rb at 3.30 Å
Cu ×2 at 0.5000 0.5000 0.6401; neighbours 8 Mg at 2.76–3.21 Å, 2 Rb at 3.22 Å
Volume 383.0 Å³ per formula unit, formation energy 242 kJ/mol

### Rb4MgCu4Ti2S8
Space group P1 (No. 1), 19 atoms in the conventional cell
Cell: a = 5.962 Å, b = 6.370 Å, c = 12.744 Å, α = 91.69 °, β = 97.51 °, γ = 91.41 °
Rb ×1 at 0.2183 0.7288 0.0149; neighbours 7 S at 3.28–3.84 Å
Rb ×1 at 0.7494 0.9932 0.6231; neighbours 7 S at 3.11–4.21 Å
Rb ×1 at 0.2566 0.0102 0.3817; neighbours 6 S at 3.11–3.69 Å
Rb ×1 at 0.7794 0.2702 0.9855; neighbours 7 S at 3.28–3.83 Å
Mg ×1 at 0.9993 0.5008 0.4992; neighbours 4 S at 2.42–2.60 Å
Ti ×1 at 0.5194 0.4308 0.2530; neighbours 4 S at 2.28–2.39 Å
Ti ×1 at 0.4806 0.5679 0.7465; neighbours 4 S at 2.28–2.39 Å
Cu ×1 at 0.9806 0.5123 0.2776; neighbours 3 S at 2.21–2.44 Å
Cu ×1 at 0.6458 0.0127 0.2186; neighbours 3 S at 2.24–2.33 Å
Cu ×1 at 0.0193 0.4885 0.7211; neighbours 3 S at 2.22–2.44 Å
Cu ×1 at 0.3539 0.9858 0.7814; neighbours 3 S at 2.24–2.33 Å
S ×1 at 0.2991 0.5257 0.3888; neighbours 1 Cu at 2.21 Å, 1 Ti at 2.38 Å, 1 Mg at 2.42 Å, 2 Rb at 3.11–3.28 Å
S ×1 at 0.7878 0.2332 0.3615; neighbours 2 Cu at 2.32–2.44 Å, 1 Ti at 2.38 Å, 1 Mg at 2.59 Å, 3 Rb at 3.15–3.74 Å
S ×1 at 0.2136 0.7663 0.6378; neighbours 2 Cu at 2.32–2.44 Å, 1 Ti at 2.38 Å, 1 Mg at 2.60 Å, 3 Rb at 3.14–3.69 Å
S ×1 at 0.2663 0.3118 0.8279; neighbours 2 Cu at 2.22 Å, 1 Ti at 2.39 Å, 4 Rb at 3.45–4.21 Å
S ×1 at 0.7318 0.6869 0.1709; neighbours 2 Cu at 2.22–2.24 Å, 1 Ti at 2.39 Å, 3 Rb at 3.45–3.73 Å
S ×1 at 0.7004 0.4769 0.6100; neighbours 1 Cu at 2.22 Å, 1 Ti at 2.38 Å, 1 Mg at 2.42 Å, 2 Rb at 3.11–3.29 Å
S ×1 at 0.6589 0.8087 0.8676; neighbours 1 Ti at 2.28 Å, 1 Cu at 2.33 Å, 5 Rb at 3.28–3.83 Å
S ×1 at 0.3397 0.1893 0.1329; neighbours 1 Ti at 2.28 Å, 1 Cu at 2.33 Å, 5 Rb at 3.28–3.84 Å
Volume 479.4 Å³ per formula unit, formation energy −1850 kJ/mol

---

Crystal structures (±3 kJ/mol per atom)

### Rb4MgCu4Ti2S8
Space group Cmmm (No. 65), 38 atoms in the conventional cell
Cell: a = 7.883 Å, b = 8.567 Å, c = 12.738 Å
Rb ×4 at 0.0000 0.8212 0.0000; neighbours 8 S at 3.19–3.72 Å
Rb ×4 at 0.7295 0.5000 0.5000; neighbours 8 S at 3.48–3.57 Å
Mg ×2 at 0.0000 0.5000 0.0000; neighbours 4 S at 2.50 Å
Ti ×4 at 0.0000 0.5000 0.7375; neighbours 4 S at 2.31–2.37 Å
Cu ×8 at 0.2500 0.7500 0.7558; neighbours 4 S at 2.35–2.54 Å
S ×8 at 0.0000 0.7407 0.6553; neighbours 1 Ti at 2.31 Å, 2 Cu at 2.35 Å, 4 Rb at 3.48–3.57 Å
S ×8 at 0.2242 0.5000 0.1388; neighbours 1 Ti at 2.37 Å, 1 Mg at 2.50 Å, 2 Cu at 2.54 Å, 4 Rb at 3.19–3.72 Å
Volume 430.1 Å³ per formula unit, formation energy −1845 kJ/mol

### Rb4MgCu4Ti2S8
Space group P-42m (No. 111), 19 atoms in the conventional cell
Cell: a = 5.642 Å, c = 13.359 Å
Rb ×4 at 0.2570 0.2570 0.7419; neighbours 8 S at 3.40–3.53 Å
Mg ×1 at 0.5000 0.5000 0.0000; neighbours 4 S at 2.42 Å
Ti ×1 at 0.0000 0.0000 0.5000; neighbours 4 S at 2.27 Å
Ti ×1 at 0.0000 0.0000 0.0000; neighbours 4 S at 2.46 Å
Cu ×2 at 0.5000 0.0000 0.5000; neighbours 4 S at 2.37 Å
Cu ×2 at 0.5000 0.0000 0.0000; neighbours 4 S at 2.44 Å
S ×4 at 0.2361 0.2361 0.4045; neighbours 1 Ti at 2.27 Å, 2 Cu at 2.37 Å, 4 Rb at 3.40–3.47 Å
S ×4 at 0.2525 0.2525 0.1053; neighbours 1 Mg at 2.42 Å, 2 Cu at 2.44 Å, 1 Ti at 2.46 Å, 4 Rb at 3.44–3.53 Å
Volume 425.2 Å³ per formula unit, formation energy −2117 kJ/mol

### Rb2MgCu4V2S8
Space group P1 (No. 1), 17 atoms in the conventional cell
Cell: a = 5.503 Å, b = 7.387 Å, c = 9.656 Å, α = 87.72 °, β = 74.45 °, γ = 86.13 °
Rb ×1 at 0.4236 0.2228 0.3835; neighbours 10 S at 3.34–4.15 Å
Rb ×1 at 0.8437 0.7408 0.6424; neighbours 9 S at 3.42–4.03 Å
Mg ×1 at 0.0186 0.2953 0.0498; neighbours 4 S at 2.46–2.57 Å
V ×1 at 0.5045 0.2430 0.7705; neighbours 4 S at 2.17–2.32 Å
V ×1 at 0.2999 0.7550 0.2215; neighbours 4 S at 2.16–2.29 Å
Cu ×1 at 0.4127 0.4970 0.0175; neighbours 4 S at 2.24–2.41 Å
Cu ×1 at 0.7976 0.7616 0.2144; neighbours 4 S at 2.30–2.35 Å
Cu ×1 at 0.0001 0.2421 0.7721; neighbours 4 S at 2.27–2.41 Å
Cu ×1 at 0.3691 0.9840 0.9836; neighbours 4 S at 2.28–2.37 Å
S ×1 at 0.0476 0.0082 0.1991; neighbours 1 V at 2.29 Å, 2 Cu at 2.33 Å, 1 Mg at 2.54 Å, 2 Rb at 3.55–3.70 Å
S ×1 at 0.6399 0.2216 0.9783; neighbours 3 Cu at 2.30–2.41 Å, 1 V at 2.32 Å, 1 Mg at 2.46 Å, 1 Rb at 3.77 Å
S ×1 at 0.6279 0.7417 0.0225; neighbours 3 Cu at 2.24–2.30 Å, 1 V at 2.26 Å, 1 Rb at 3.54 Å
S ×1 at 0.2185 0.4835 0.8229; neighbours 1 V at 2.27 Å, 2 Cu at 2.35–2.41 Å, 1 Mg at 2.57 Å, 2 Rb at 3.47–3.99 Å
S ×1 at 0.8222 0.2851 0.5855; neighbours 1 V at 2.17 Å, 1 Cu at 2.27 Å, 4 Rb at 3.37–4.03 Å
S ×1 at 0.2933 0.0007 0.7621; neighbours 1 V at 2.21 Å, 2 Cu at 2.28–2.31 Å, 3 Rb at 3.42–3.85 Å
S ×1 at 0.4436 0.7605 0.4084; neighbours 1 V at 2.16 Å, 1 Cu at 2.31 Å, 4 Rb at 3.41–4.00 Å
S ×1 at 0.0704 0.5073 0.2286; neighbours 1 V at 2.28 Å, 2 Cu at 2.35–2.38 Å, 1 Mg at 2.46 Å, 2 Rb at 3.34–4.15 Å
Volume 377.2 Å³ per formula unit, formation energy −1476 kJ/mol

### MgCu2S4
Space group Pm (No. 6), 7 atoms in the conventional cell
Cell: a = 5.315 Å, b = 3.415 Å, c = 6.855 Å, β = 107.09 °
Mg ×1 at 0.4235 0.0000 0.9334; neighbours 5 S at 2.49–2.56 Å
Cu ×1 at 0.5320 0.5000 0.4796; neighbours 6 S at 2.29–2.57 Å
Cu ×1 at 0.9628 0.0000 0.0438; neighbours 5 S at 2.34–2.63 Å
S ×1 at 0.2765 0.5000 0.1453; neighbours 3 Cu at 2.29–2.34 Å, 2 Mg at 2.51 Å
S ×1 at 0.2117 0.0000 0.5568; neighbours 1 S at 2.02 Å, 1 Mg at 2.49 Å, 2 Cu at 2.57 Å
S ×1 at 0.8309 0.0000 0.3847; neighbours 1 S at 2.02 Å, 3 Cu at 2.54–2.63 Å
S ×1 at 0.7210 0.5000 0.8313; neighbours 3 Cu at 2.32–2.36 Å, 2 Mg at 2.56 Å
Volume 118.9 Å³ per formula unit, formation energy −304 kJ/mol

### MgCu6S6
Space group P3m1 (No. 156), 13 atoms in the conventional cell
Cell: a = 3.785 Å, c = 18.233 Å
Mg ×1 at 0.6667 0.3333 0.2058; neighbours 4 S at 2.33–2.51 Å
Cu ×1 at 0.0000 0.0000 0.4104; neighbours 4 S at 2.27–2.50 Å
Cu ×1 at 0.3333 0.6667 0.8581; neighbours 4 S at 2.25–2.48 Å
Cu ×1 at 0.3333 0.6667 0.5984; neighbours 4 S at 2.25–2.29 Å
Cu ×1 at 0.0000 0.0000 0.0655; neighbours 3 S at 2.20 Å
Cu ×1 at 0.3333 0.6667 0.3338; neighbours 3 S at 2.45 Å
Cu ×1 at 0.0000 0.0000 0.7542; neighbours 3 S at 2.26 Å
S ×1 at 0.6667 0.3333 0.4446; neighbours 1 S at 2.13 Å, 3 Cu at 2.27 Å
S ×1 at 0.6667 0.3333 0.8884; neighbours 3 Cu at 2.25 Å
S ×1 at 0.6667 0.3333 0.5615; neighbours 1 S at 2.13 Å, 3 Cu at 2.29 Å
S ×1 at 0.6667 0.3333 0.0782; neighbours 3 Cu at 2.20 Å, 1 Mg at 2.33 Å
S ×1 at 0.3333 0.6667 0.7221; neighbours 5 Cu at 2.25–2.48 Å
S ×1 at 0.0000 0.0000 0.2734; neighbours 4 Cu at 2.45–2.50 Å, 3 Mg at 2.51 Å
Volume 226.2 Å³ per formula unit, formation energy −419 kJ/mol

### MgCu3VS4
Space group P-42m (No. 111), 9 atoms in the conventional cell
Cell: a = 5.613 Å, c = 5.502 Å
Mg ×1 at 0.5000 0.5000 0.0000; neighbours 4 S at 2.46 Å
V ×1 at 0.0000 0.0000 0.0000; neighbours 4 S at 2.31 Å
Cu ×2 at 0.5000 0.0000 0.0000; neighbours 4 S at 2.39 Å
Cu ×1 at 0.0000 0.0000 0.5000; neighbours 4 S at 2.37 Å
S ×4 at 0.2385 0.2385 0.2404; neighbours 1 V at 2.31 Å, 3 Cu at 2.37–2.39 Å, 1 Mg at 2.46 Å
Volume 173.3 Å³ per formula unit, formation energy −582 kJ/mol